Relaxed crystal structures (calculated, ±5 kJ/mol per atom)

LaEuAl4
Space group F-43m (No. 216), 24 atoms in the conventional cell
Cell: a = 8.085 Å
La ×4; neighbours 12 Al at 3.35 Å, 4 Eu at 3.50 Å
Eu ×4; neighbours 12 Al at 3.35 Å, 4 La at 3.50 Å
Al ×16; neighbours 6 Al at 2.86 Å, 3 Eu at 3.35 Å, 3 La at 3.35 Å
Volume 132.1 Å³ per formula unit, formation energy -272 kJ/mol
Same arrangement of atoms: TmCu4In, HoCu4Ag, YErAl4, HfTiW4

---

Na2CoO3
Space group Fddd (No. 70), 96 atoms in the conventional cell
Cell: a = 6.252 Å, b = 8.634 Å, c = 17.611 Å
Na ×16; neighbours 6 O at 2.19–2.33 Å
Na ×16; neighbours 6 O at 2.22–2.38 Å
Co ×16; neighbours 6 O at 1.86–1.98 Å
O ×32; neighbours 2 Co at 1.86–1.98 Å, 4 Na at 2.22–2.38 Å
O ×16; neighbours 2 Co at 1.94 Å, 4 Na at 2.19–2.35 Å
Volume 59.4 Å³ per formula unit, formation energy -827 kJ/mol

---

LiFe5O4F8
Space group Cmmm (No. 65), 36 atoms in the conventional cell
Cell: a = 6.319 Å, b = 6.703 Å, c = 8.987 Å
Li ×2; neighbours 6 F at 1.94–2.00 Å
Fe ×4; neighbours 2 O at 1.88 Å, 4 F at 1.96–2.05 Å
Fe ×2; neighbours 4 O at 1.96 Å, 2 F at 2.06 Å
Fe ×4; neighbours 2 O at 1.89 Å, 4 F at 2.01 Å
O ×8; neighbours 3 Fe at 1.88–1.96 Å
F ×4; neighbours 3 Fe at 2.05 Å
F ×8; neighbours 2 Fe at 1.96–2.01 Å, 1 Li at 2.00 Å
F ×4; neighbours 1 Li at 1.94 Å, 2 Fe at 2.01 Å
Volume 190.4 Å³ per formula unit, formation energy -4031 kJ/mol

---

ErRh2Si
Space group P6_3/mmc (No. 194), 24 atoms in the conventional cell
Cell: a = 5.465 Å, c = 14.901 Å
Er ×4; neighbours 9 Rh at 2.96–3.06 Å, 4 Er at 3.16–3.35 Å, 3 Si at 3.20 Å
Er ×2; neighbours 6 Si at 3.16 Å, 2 Er at 3.16 Å, 12 Rh at 3.27 Å
Si ×2; neighbours 6 Rh at 2.38 Å, 3 Er at 3.16 Å
Si ×2; neighbours 6 Rh at 2.38 Å, 3 Er at 3.16 Å
Si ×2; neighbours 6 Rh at 2.50 Å, 6 Er at 3.20 Å
Rh ×12; neighbours 3 Si at 2.38–2.50 Å, 4 Rh at 2.73 Å, 5 Er at 2.96–3.27 Å
Volume 64.2 Å³ per formula unit, formation energy -399 kJ/mol
Same arrangement of atoms: ErRh2Ge, YIr2Si, YRh2Ge

---

CrPt
Space group P4/mmm (No. 123), 2 atoms in the conventional cell
Cell: a = 2.701 Å, c = 3.801 Å
Cr ×1; neighbours 8 Pt at 2.69 Å, 4 Cr at 2.70 Å
Pt ×1; neighbours 8 Cr at 2.69 Å, 4 Pt at 2.70 Å
Volume 27.7 Å³ per formula unit, formation energy -53 kJ/mol
Same arrangement of atoms: FeZn, MgHf, CoPt, MgZr

---

Pb12Br7ClO8
Space group Pm (No. 6), 28 atoms in the conventional cell
Cell: a = 9.681 Å, b = 5.832 Å, c = 12.067 Å, β = 90.30 °
Pb ×1; neighbours 2 O at 2.26 Å, 1 Cl at 3.08 Å, 4 Br at 3.11–3.55 Å
Pb ×1; neighbours 2 O at 2.26 Å, 1 Cl at 2.98 Å, 4 Br at 3.19–3.64 Å
Pb ×1; neighbours 2 O at 2.27 Å, 5 Br at 3.05–3.58 Å
Pb ×1; neighbours 2 O at 2.27 Å, 5 Br at 3.05–3.62 Å
Pb ×1; neighbours 4 O at 2.33–2.44 Å, 3 Br at 3.39–3.52 Å
Pb ×1; neighbours 4 O at 2.34–2.44 Å, 3 Br at 3.39–3.47 Å
Pb ×1; neighbours 4 O at 2.33–2.43 Å, 2 Cl at 3.36 Å, 1 Br at 3.44 Å
Pb ×1; neighbours 4 O at 2.33–2.45 Å, 3 Br at 3.41–3.52 Å
Pb ×1; neighbours 2 O at 2.22 Å, 3 Br at 3.05–3.58 Å, 1 Cl at 3.09 Å
Pb ×1; neighbours 2 O at 2.22 Å, 4 Br at 3.03–3.56 Å
Pb ×1; neighbours 2 O at 2.23 Å, 4 Br at 2.99–3.55 Å
Pb ×1; neighbours 2 O at 2.22 Å, 2 Br at 3.03–3.19 Å
Br ×1; neighbours 5 Pb at 3.05–3.55 Å
Br ×1; neighbours 5 Pb at 3.03–3.64 Å
Br ×1; neighbours 5 Pb at 2.99–3.58 Å
Br ×1; neighbours 5 Pb at 3.03–3.62 Å
Br ×1; neighbours 7 Pb at 3.11–3.55 Å
Br ×1; neighbours 7 Pb at 3.05–3.56 Å
Br ×1; neighbours 7 Pb at 3.05–3.58 Å
Cl ×1; neighbours 5 Pb at 2.98–3.36 Å
O ×2; neighbours 4 Pb at 2.22–2.44 Å
O ×2; neighbours 4 Pb at 2.22–2.44 Å
O ×2; neighbours 4 Pb at 2.23–2.43 Å
O ×2; neighbours 4 Pb at 2.22–2.45 Å
Volume 681.3 Å³ per formula unit, formation energy -3069 kJ/mol